Relaxed crystal structure (calculated, ±0.03 eV/atom)

CsGdMo2O8
Space group P2/c (No. 13), 24 atoms in the conventional cell
Cell: a = 9.431 Å, b = 5.062 Å, c = 8.007 Å, β = 91.62 °
Cs ×2 at 0.5000 0.9703 0.7500; neighbours 10 O at 3.07–3.75 Å
Gd ×2 at 0.0000 0.0005 0.7500; neighbours 8 O at 2.32–2.46 Å
Mo ×4 at 0.1969 0.5226 0.5066; neighbours 5 O at 1.71–2.71 Å
O ×4 at 0.0643 0.2541 0.5025; neighbours 2 Mo at 1.85–2.71 Å, 2 Gd at 2.45 Å
O ×4 at 0.1928 0.7399 0.3326; neighbours 1 Mo at 1.78 Å, 1 Gd at 2.32 Å, 1 Cs at 3.33 Å
O ×4 at 0.3620 0.3807 0.5139; neighbours 1 Mo at 1.71 Å, 3 Cs at 3.07–3.75 Å
O ×4 at 0.1908 0.7350 0.6829; neighbours 1 Mo at 1.78 Å, 1 Gd at 2.32 Å, 1 Cs at 3.18 Å
Volume 191.1 Å³ per formula unit, formation energy -2.563 eV/atom